Crystal structures (computed, from a machine-learned potential, ±0.03 eV per atom)

### MgEuVO3
Space group Imm2 (No. 44), 12 atoms in the conventional cell
Cell: a = 3.230 Å, b = 4.166 Å, c = 10.764 Å
Eu ×2 at 0.5000 0.0000 0.3298
Mg ×2 at 0.5000 0.0000 0.0193
V ×2 at 0.0000 0.5000 0.1488
O ×2 at 0.0000 0.0000 0.1325
O ×2 at 0.0000 0.5000 0.3340
O ×2 at 0.5000 0.5000 0.0190
Volume 72.4 Å³ per formula unit, formation energy -15.91 eV per formula unit

### Zn2FeV3O11
Space group P-1 (No. 2), 34 atoms in the conventional cell
Cell: a = 6.493 Å, b = 6.826 Å, c = 9.854 Å, α = 97.74 °, β = 101.98 °, γ = 100.98 °
V ×2 at 0.3232 0.0150 0.2100
V ×2 at 0.3032 0.4270 0.8868
V ×2 at 0.7543 0.6766 0.4778
Zn ×2 at 0.1770 0.8758 0.8325
Zn ×2 at 0.7858 0.5053 0.7801
Fe ×2 at 0.6907 0.1757 0.5031
O ×2 at 0.8503 0.8195 0.7778
O ×2 at 0.7128 0.4704 0.5639
O ×2 at 0.6583 0.5788 0.3078
O ×2 at 0.6251 0.8774 0.5131
O ×2 at 0.1110 0.5653 0.8536
O ×2 at 0.9830 0.2149 0.4895
O ×2 at 0.1902 0.1869 0.8587
O ×2 at 0.3041 0.9325 0.0429
O ×2 at 0.6102 0.5101 0.9189
O ×2 at 0.2524 0.8009 0.2830
O ×2 at 0.6042 0.1280 0.2856
Volume 206.2 Å³ per formula unit, formation energy -36.55 eV per formula unit